# Relaxed crystal structures (calculated, ±0.05 eV per atom)

Tl2PdSe2
Space group Pbam (No. 55), 10 atoms in the conventional cell
Cell: a = 5.956 Å, b = 11.122 Å, c = 3.695 Å
Tl ×4 at 0.6134 0.6537 0.0000; neighbours 6 Se at 3.19–3.70 Å
Pd ×2 at 0.0000 0.5000 0.0000; neighbours 4 Se at 2.49 Å
Se ×4 at 0.6832 0.8872 0.5000; neighbours 2 Pd at 2.49 Å, 6 Tl at 3.19–3.70 Å
Volume 122.4 Å³ per formula unit, formation energy -1.86 eV per formula unit

---

La3InN
Space group Pm-3m (No. 221), 5 atoms in the conventional cell
Cell: a = 5.112 Å
La ×3 at 0.0000 0.0000 0.5000; neighbours 2 N at 2.56 Å, 4 In at 3.61 Å, 8 La at 3.61 Å
In ×1 at 0.5000 0.5000 0.5000; neighbours 12 La at 3.61 Å
N ×1 at 0.0000 0.0000 0.0000; neighbours 6 La at 2.56 Å
Volume 133.6 Å³ per formula unit, formation energy -4.64 eV per formula unit

---

Li2Zn3Ti6O16
Space group P2_1 (No. 4), 54 atoms in the conventional cell
Cell: a = 8.336 Å, b = 8.349 Å, c = 8.340 Å, β = 90.57 °
Li ×2 at 0.4970 0.4925 0.2560; neighbours 4 O at 1.96–1.98 Å
Li ×2 at 0.8753 0.6246 0.3741; neighbours 6 O at 2.11–2.13 Å
Ti ×2 at 0.8656 0.1353 0.8673; neighbours 6 O at 1.86–2.05 Å
Ti ×2 at 0.1423 0.8856 0.8771; neighbours 6 O at 1.80–2.12 Å
Ti ×2 at 0.3887 0.6261 0.8901; neighbours 6 O at 1.84–2.10 Å
Ti ×2 at 0.6178 0.8604 0.3642; neighbours 6 O at 1.83–2.08 Å
Ti ×2 at 0.3697 0.1177 0.3741; neighbours 6 O at 1.88–2.02 Å
Ti ×2 at 0.1230 0.3752 0.3818; neighbours 6 O at 1.88–2.01 Å
Zn ×2 at 0.0057 0.5020 0.7530; neighbours 4 O at 1.95 Å
Zn ×2 at 0.7560 0.7567 0.9979; neighbours 4 O at 1.95–1.97 Å
Zn ×2 at 0.7471 0.2479 0.4921; neighbours 4 O at 1.95–1.97 Å
O ×2 at 0.3608 0.3937 0.8551; neighbours 2 Ti at 1.86–1.98 Å, 1 Zn at 1.95 Å
O ×2 at 0.6093 0.6379 0.8581; neighbours 2 Ti at 1.86–1.95 Å, 1 Zn at 1.95 Å
O ×2 at 0.8887 0.8913 0.8585; neighbours 1 Zn at 1.97 Å, 3 Ti at 2.01–2.12 Å
O ×2 at 0.3554 0.8561 0.8633; neighbours 2 Ti at 1.80–1.95 Å, 1 Li at 1.96 Å
O ×2 at 0.1099 0.1082 0.8773; neighbours 2 Ti at 1.88–2.05 Å, 1 Zn at 1.96 Å, 1 Li at 2.11 Å
O ×2 at 0.1382 0.6402 0.8904; neighbours 1 Zn at 1.96 Å, 3 Ti at 2.02–2.09 Å
O ×2 at 0.8869 0.3561 0.8908; neighbours 2 Ti at 1.86–1.97 Å, 1 Zn at 1.95 Å
O ×2 at 0.6416 0.1131 0.8927; neighbours 2 Ti at 1.84–1.89 Å, 1 Li at 1.96 Å
O ×2 at 0.1273 0.6116 0.3598; neighbours 2 Ti at 1.91–1.98 Å, 1 Zn at 1.97 Å, 1 Li at 2.11 Å
O ×2 at 0.8942 0.3728 0.3599; neighbours 2 Ti at 1.91–2.00 Å, 1 Zn at 1.96 Å, 1 Li at 2.11 Å
O ×2 at 0.6084 0.1099 0.3610; neighbours 1 Zn at 1.96 Å, 3 Ti at 2.00–2.10 Å
O ×2 at 0.1408 0.1386 0.3717; neighbours 2 Ti at 1.92–1.98 Å, 1 Zn at 1.96 Å, 1 Li at 2.13 Å
O ×2 at 0.3896 0.8936 0.3874; neighbours 2 Ti at 1.88–1.93 Å, 1 Zn at 1.95 Å
O ×2 at 0.3572 0.3585 0.3916; neighbours 3 Ti at 1.96–2.04 Å, 1 Li at 1.98 Å
O ×2 at 0.6229 0.6427 0.3901; neighbours 2 Ti at 1.83–1.98 Å, 2 Li at 1.97–2.12 Å
O ×2 at 0.8613 0.8770 0.3932; neighbours 2 Ti at 1.88–2.05 Å, 1 Zn at 1.96 Å, 1 Li at 2.12 Å
Volume 290.2 Å³ per formula unit, formation energy -78.02 eV per formula unit